# Crystal structures (calculated, ±0.03 eV/atom)

VTe2
Space group C2/m (No. 12), 18 atoms in the conventional cell
Cell: a = 14.353 Å, b = 3.548 Å, c = 8.989 Å, β = 109.61 °
V ×2 at 0.0000 0.0000 0.5000; neighbours 6 Te at 2.71–2.73 Å, 6 V at 3.26–3.55 Å
V ×4 at 0.8593 0.5000 0.2064; neighbours 6 Te at 2.56–2.79 Å, 4 V at 3.26–3.55 Å
Te ×4 at 0.8550 0.5000 0.4892; neighbours 3 V at 2.56–2.71 Å
Te ×4 at 0.7057 0.0000 0.1228; neighbours 3 V at 2.73–2.79 Å
Te ×4 at 0.5083 0.5000 0.8081; neighbours 3 V at 2.63–2.73 Å
Volume 71.9 Å³ per formula unit, formation energy -0.434 eV/atom

VTe
Space group P6_3/mmc (No. 194), 4 atoms in the conventional cell
Cell: a = 4.094 Å, c = 6.135 Å
V ×2 at 0.0000 0.0000 0.5000; neighbours 6 Te at 2.82 Å, 2 V at 3.07 Å
Te ×2 at 0.6667 0.3333 0.7500; neighbours 6 V at 2.82 Å
Volume 44.5 Å³ per formula unit, formation energy -0.388 eV/atom
Same arrangement of atoms: CrAs

V3Te4
Space group C2/m (No. 12), 14 atoms in the conventional cell
Cell: a = 13.994 Å, b = 3.775 Å, c = 6.758 Å, β = 117.20 °
V ×4 at 0.7542 0.5000 0.7985; neighbours 6 Te at 2.68–2.85 Å, 5 V at 3.19–3.78 Å
V ×2 at 0.5000 0.5000 0.5000; neighbours 6 Te at 2.71–2.77 Å, 4 V at 3.19–3.78 Å
Te ×4 at 0.6373 0.0000 0.4701; neighbours 5 V at 2.77–2.85 Å
Te ×4 at 0.6078 0.5000 0.9500; neighbours 4 V at 2.68–2.71 Å
Volume 158.8 Å³ per formula unit, formation energy -0.472 eV/atom

VTe2
Space group P-3m1 (No. 164), 3 atoms in the conventional cell
Cell: a = 3.567 Å, c = 6.689 Å
V ×1 at 0.0000 0.0000 0.5000; neighbours 6 Te at 2.69 Å, 6 V at 3.57 Å
Te ×2 at 0.6667 0.3333 0.2414; neighbours 3 V at 2.69 Å
Volume 73.7 Å³ per formula unit, formation energy -0.424 eV/atom
Same arrangement of atoms: NbTe2

WTe2
Space group P-3m1 (No. 164), 6 atoms in the conventional cell
Cell: a = 3.509 Å, c = 22.673 Å
Te ×2 at 0.3333 0.6667 0.2344; neighbours 3 W at 2.71 Å
Te ×2 at 0.6667 0.3333 0.9251; neighbours 3 W at 2.72 Å
W ×2 at 0.3333 0.6667 0.8453; neighbours 6 Te at 2.71 Å, 6 W at 3.51 Å
Volume 120.9 Å³ per formula unit, formation energy -0.090 eV/atom
Same arrangement of atoms: MoTe2

WTe2
Space group Pmn2_1 (No. 31), 12 atoms in the conventional cell
Cell: a = 3.466 Å, b = 6.263 Å, c = 14.043 Å
Te ×2 at 0.5000 0.2934 0.9035; neighbours 3 W at 2.80 Å
Te ×2 at 0.5000 0.1995 0.3598; neighbours 3 W at 2.70–2.71 Å
Te ×2 at 0.0000 0.3576 0.6553; neighbours 3 W at 2.70 Å
Te ×2 at 0.0000 0.1480 0.1117; neighbours 3 W at 2.80 Å
W ×2 at 0.5000 0.4589 0.5147; neighbours 6 Te at 2.70–2.81 Å, 4 W at 2.85–3.47 Å
W ×2 at 0.5000 0.9005 0.0004; neighbours 6 Te at 2.70–2.81 Å, 4 W at 2.85–3.47 Å
Volume 76.2 Å³ per formula unit, formation energy -0.156 eV/atom